Relaxed crystal structures (calculated, machine-learned potential, ±1.2 kcal/mol per atom)

Sr2Pt3Sb3
Space group P-3m1 (No. 164), 8 atoms in the conventional cell
Cell: a = 4.151 Å, c = 13.775 Å
Sr ×2; neighbours 4 Pt at 3.20–3.61 Å, 4 Sb at 3.28–3.38 Å, 6 Sr at 4.15 Å
Sb ×2; neighbours 3 Pt at 2.69 Å, 3 Sr at 3.38 Å
Sb ×1; neighbours 6 Pt at 2.66 Å, 2 Sr at 3.28 Å
Pt ×2; neighbours 3 Sb at 2.66 Å, 3 Sr at 3.20 Å, 3 Pt at 3.34 Å
Pt ×1; neighbours 6 Sb at 2.69 Å, 2 Sr at 3.61 Å
Volume 205.5 Å³ per formula unit, formation energy -103 kcal/mol

Li2MnC2O6
Space group P2_1/c (No. 14), 22 atoms in the conventional cell
Cell: a = 4.955 Å, b = 7.853 Å, c = 6.376 Å, β = 110.50 °
Li ×4; neighbours 4 O at 1.92–2.14 Å
Mn ×2; neighbours 6 O at 2.16–2.20 Å
C ×4; neighbours 3 O at 1.28–1.29 Å
O ×4; neighbours 1 C at 1.29 Å, 1 Li at 1.94 Å, 1 Mn at 2.16 Å
O ×4; neighbours 1 C at 1.28 Å, 1 Li at 1.99 Å, 1 Mn at 2.20 Å
O ×4; neighbours 1 C at 1.29 Å, 2 Li at 1.92–2.14 Å, 1 Mn at 2.20 Å
Volume 116.2 Å³ per formula unit, formation energy -493 kcal/mol

* * *

Relaxed crystal structures (±0.05 eV/atom)

### BaGe
Space group Cmcm (No. 63), 8 atoms in the conventional cell
Cell: a = 5.028 Å, b = 11.917 Å, c = 4.293 Å
Ba ×4 at 0.0000 0.3621 0.7500; neighbours 7 Ge at 3.42–3.54 Å, 10 Ba at 3.92–5.03 Å
Ge ×4 at 0.0000 0.0652 0.7500; neighbours 2 Ge at 2.65 Å, 7 Ba at 3.42–3.54 Å
Volume 64.3 Å³ per formula unit, formation energy -0.687 eV/atom

---

### Cs2NaAsBr6
Space group Fm-3m (No. 225), 40 atoms in the conventional cell
Cell: a = 10.933 Å
Cs ×8 at 0.7500 0.7500 0.7500; neighbours 12 Br at 3.87 Å
Na ×4 at 0.0000 0.0000 0.5000; neighbours 6 Br at 2.85 Å
As ×4 at 0.5000 0.5000 0.0000; neighbours 6 Br at 2.62 Å
Br ×24 at 0.7396 0.0000 0.5000; neighbours 1 As at 2.62 Å, 1 Na at 2.85 Å, 4 Cs at 3.87 Å
Volume 326.7 Å³ per formula unit, formation energy -1.396 eV/atom

---

### H9BrO4
Space group P2_1 (No. 4), 56 atoms in the conventional cell
Cell: a = 6.715 Å, b = 10.803 Å, c = 8.055 Å, β = 107.88 °
H ×2 at 0.1143 0.6842 0.4463; neighbours 1 O at 0.98 Å
H ×2 at 0.1164 0.8272 0.4382; neighbours 1 O at 0.98 Å
H ×2 at 0.5492 0.8236 0.4132; neighbours 1 O at 1.00 Å
H ×2 at 0.4134 0.7452 0.5097; neighbours 1 O at 1.02 Å
H ×2 at 0.6828 0.7311 0.5736; neighbours 1 O at 1.03 Å
H ×2 at 0.8810 0.7469 0.8166; neighbours 1 O at 0.98 Å
H ×2 at 0.0070 0.7487 0.6807; neighbours 1 O at 0.97 Å
H ×2 at 0.8431 0.7043 0.0780; neighbours 1 O at 0.97 Å
H ×2 at 0.8792 0.8452 0.0862; neighbours 1 O at 0.98 Å
H ×2 at 0.3834 0.8500 0.0493; neighbours 1 O at 0.97 Å
H ×2 at 0.5276 0.7811 0.9641; neighbours 1 O at 0.98 Å
H ×2 at 0.1506 0.5771 0.0879; neighbours 1 O at 0.99 Å
H ×2 at 0.3251 0.6615 0.0247; neighbours 1 O at 1.04 Å
H ×2 at 0.1424 0.4717 0.7017; neighbours 1 O at 0.97 Å
H ×2 at 0.9323 0.5160 0.7206; neighbours 1 O at 0.97 Å
H ×2 at 0.5128 0.4962 0.4195; neighbours 1 O at 0.97 Å
H ×2 at 0.6609 0.4710 0.3071; neighbours 1 O at 0.97 Å
H ×2 at 0.3874 0.5325 0.1597; neighbours 1 O at 1.04 Å
Br ×2 at 0.4996 0.4973 0.7164
Br ×2 at 0.9561 0.5330 0.2529
O ×2 at 0.1815 0.7569 0.5122; neighbours 2 H at 0.98 Å
O ×2 at 0.5456 0.7430 0.4725; neighbours 3 H at 1.00–1.03 Å
O ×2 at 0.8899 0.7101 0.7077; neighbours 2 H at 0.97 Å
O ×2 at 0.8135 0.7787 0.0061; neighbours 2 H at 0.97 Å
O ×2 at 0.3855 0.7809 0.9726; neighbours 2 H at 0.97 Å
O ×2 at 0.2792 0.5743 0.0536; neighbours 3 H at 0.99–1.04 Å
O ×2 at 0.0118 0.4419 0.7158; neighbours 2 H at 0.97 Å
O ×2 at 0.5165 0.4638 0.3079; neighbours 2 H at 0.97 Å
Volume 139.0 Å³ per formula unit, formation energy -1.020 eV/atom

---

### La4Ni
Space group I-42d (No. 122), 20 atoms in the conventional cell
Cell: a = 8.858 Å, c = 8.449 Å
La ×16 at 0.5013 0.2960 0.3384; neighbours 2 Ni at 2.73–3.38 Å, 13 La at 3.61–4.91 Å
Ni ×4 at 0.0000 0.0000 0.5000; neighbours 8 La at 2.73–3.38 Å
Volume 165.8 Å³ per formula unit, formation energy -0.055 eV/atom

---

### CsBiGeS4
Space group P2_1/c (No. 14), 28 atoms in the conventional cell
Cell: a = 6.546 Å, b = 6.894 Å, c = 18.620 Å, β = 109.45 °
Cs ×4 at 0.7875 0.2473 0.0344; neighbours 10 S at 3.42–4.52 Å
Ge ×4 at 0.3010 0.2203 0.8403; neighbours 4 S at 2.19–2.23 Å
Bi ×4 at 0.2658 0.6868 0.2211; neighbours 7 S at 2.64–3.35 Å
S ×4 at 0.4732 0.0242 0.1360; neighbours 1 Ge at 2.19 Å, 2 Bi at 2.87–3.35 Å, 3 Cs at 3.57–4.52 Å
S ×4 at 0.0913 0.2478 0.4103; neighbours 1 Ge at 2.20 Å, 1 Bi at 2.80 Å, 4 Cs at 3.52–4.37 Å
S ×4 at 0.5027 0.4847 0.8527; neighbours 1 Ge at 2.22 Å, 2 Bi at 2.64–3.32 Å, 2 Cs at 3.66–3.75 Å
S ×4 at 0.0937 0.3354 0.2199; neighbours 1 Ge at 2.23 Å, 2 Bi at 2.67–3.08 Å, 1 Cs at 3.42 Å
Volume 198.1 Å³ per formula unit, formation energy -0.736 eV/atom

---

### Fe5O7F3
Space group P1 (No. 1), 30 atoms in the conventional cell
Cell: a = 4.575 Å, b = 4.576 Å, c = 14.741 Å, α = 89.94 °, β = 89.94 °, γ = 88.66 °
Fe ×1 at 0.9979 0.0030 1.0000; neighbours 4 O at 1.87–2.00 Å, 2 F at 1.97 Å
Fe ×1 at 0.9945 0.0066 0.1990; neighbours 4 O at 1.88–1.97 Å, 2 F at 1.99–2.01 Å
Fe ×1 at 0.0075 0.9643 0.4051; neighbours 4 O at 1.87–1.95 Å, 2 F at 2.03–2.13 Å
Fe ×1 at 0.0082 0.9652 0.5947; neighbours 4 O at 1.87–1.94 Å, 2 F at 2.03–2.15 Å
Fe ×1 at 0.9773 0.9892 0.8012; neighbours 4 O at 1.86–1.98 Å, 2 F at 2.04–2.06 Å
Fe ×1 at 0.4688 0.4746 0.0980; neighbours 5 O at 1.85–1.89 Å, 1 F at 2.11 Å
Fe ×1 at 0.4724 0.5024 0.4998; neighbours 4 O at 1.89–1.98 Å, 2 F at 2.09 Å
Fe ×1 at 0.5170 0.5406 0.2922; neighbours 4 O at 1.88–1.98 Å, 2 F at 2.07–2.12 Å
Fe ×1 at 0.5113 0.5348 0.7074; neighbours 4 O at 1.89–1.97 Å, 2 F at 2.07–2.09 Å
Fe ×1 at 0.5203 0.5260 0.9022; neighbours 5 O at 1.84–1.89 Å, 1 F at 2.10 Å
O ×1 at 0.8163 0.8159 0.2967; neighbours 3 Fe at 1.88–1.95 Å
O ×1 at 0.7971 0.7824 0.4998; neighbours 3 Fe at 1.90–1.98 Å
O ×1 at 0.8125 0.8112 0.7008; neighbours 3 Fe at 1.86–1.94 Å
O ×1 at 0.8076 0.8155 0.9050; neighbours 3 Fe at 1.87–1.90 Å
O ×1 at 0.3062 0.6879 0.0002; neighbours 3 Fe at 1.88–1.99 Å
O ×1 at 0.2967 0.6938 0.1900; neighbours 3 Fe at 1.85–1.97 Å
O ×1 at 0.3125 0.6859 0.3952; neighbours 3 Fe at 1.87–1.90 Å
O ×1 at 0.3104 0.6843 0.6043; neighbours 3 Fe at 1.87–1.90 Å
O ×1 at 0.3105 0.7068 0.8104; neighbours 3 Fe at 1.84–1.98 Å
O ×1 at 0.6820 0.3120 0.0002; neighbours 3 Fe at 1.88–2.00 Å
O ×1 at 0.6842 0.3063 0.1913; neighbours 3 Fe at 1.85–1.98 Å
O ×1 at 0.6968 0.3199 0.8091; neighbours 3 Fe at 1.84–1.97 Å
O ×1 at 0.1792 0.1871 0.0974; neighbours 3 Fe at 1.87–1.91 Å
O ×1 at 0.1989 0.1851 0.5000; neighbours 3 Fe at 1.94 Å
F ×1 at 0.7903 0.7982 0.0978; neighbours 3 Fe at 1.97–2.11 Å
F ×1 at 0.7067 0.2962 0.3955; neighbours 3 Fe at 2.03–2.09 Å
F ×1 at 0.7049 0.2942 0.6040; neighbours 3 Fe at 2.03–2.09 Å
F ×1 at 0.2081 0.2029 0.2984; neighbours 3 Fe at 1.99–2.13 Å
F ×1 at 0.1979 0.2063 0.9010; neighbours 3 Fe at 1.97–2.10 Å
F ×1 at 0.2060 0.2012 0.7036; neighbours 3 Fe at 2.04–2.15 Å
Volume 154.3 Å³ per formula unit, formation energy -1.731 eV/atom